## Crystal structures (calculated, machine-learned potential, ±0.7 kcal/mol per atom)

### Pb2AsCl2O3
Space group P2_1/m (No. 11), 16 atoms in the conventional cell
Cell: a = 6.510 Å, b = 5.629 Å, c = 8.787 Å, β = 95.66 °
As ×2 at 0.2413 0.7500 0.3056
Pb ×2 at 0.7836 0.7500 0.4464
Pb ×2 at 0.1169 0.7500 0.8757
Cl ×2 at 0.7789 0.7500 0.0613
Cl ×2 at 0.4246 0.7500 0.6483
O ×2 at 0.2807 0.7500 0.1216
O ×4 at 0.0862 0.5139 0.3513
Volume 160.2 Å³ per formula unit, formation energy -211 kcal/mol

### PbAsClO2
Space group P2_12_12_1 (No. 19), 40 atoms in the conventional cell
Cell: a = 6.863 Å, b = 9.864 Å, c = 11.302 Å
As ×4 at 0.9279 0.8826 0.4658
As ×4 at 0.7032 0.8102 0.7017
Pb ×4 at 0.9259 0.4940 0.4908
Pb ×4 at 0.1609 0.6672 0.7819
Cl ×4 at 0.0617 0.2302 0.4666
Cl ×4 at 0.3370 0.0132 0.2401
O ×4 at 0.0300 0.2538 0.1479
O ×4 at 0.1578 0.2570 0.9276
O ×4 at 0.1637 0.5223 0.3423
O ×4 at 0.7930 0.0689 0.9049
Volume 95.6 Å³ per formula unit, formation energy -155 kcal/mol

### Sr5As3ClO12
Space group P6_3/m (No. 176), 42 atoms in the conventional cell
Cell: a = 10.151 Å, c = 7.239 Å
Sr ×4 at 0.6667 0.3333 0.5022
Sr ×6 at 0.2502 0.9983 0.2500
As ×6 at 0.4070 0.3738 0.2500
Cl ×2 at 0.0000 0.0000 0.5000
O ×6 at 0.6685 0.5121 0.7500
O ×6 at 0.8730 0.4010 0.2500
O ×12 at 0.3546 0.2594 0.4360
Volume 323.0 Å³ per formula unit, formation energy -1309 kcal/mol
Same arrangement of atoms: Sr5Cr3ClO12, Sr5P3BrO12, Sr5V3ClO12, Pb5Cr3ClO12

### SbAsPCl13
Space group Cmc2_1 (No. 36), 64 atoms in the conventional cell
Cell: a = 9.888 Å, b = 15.810 Å, c = 11.381 Å
Sb ×4 at 0.5000 0.2878 0.0005
As ×4 at 0.5000 0.9565 0.6494
P ×4 at 0.5000 0.6316 0.9627
Cl ×8 at 0.1702 0.1507 0.3822
Cl ×4 at 0.5000 0.3680 0.6329
Cl ×8 at 0.6661 0.9541 0.1360
Cl ×8 at 0.8400 0.0742 0.9058
Cl ×4 at 0.5000 0.2528 0.4075
Cl ×8 at 0.3294 0.7721 0.6227
Cl ×4 at 0.5000 0.5902 0.6217
Cl ×4 at 0.5000 0.0556 0.3415
Cl ×4 at 0.5000 0.8340 0.3809
Volume 444.8 Å³ per formula unit, formation energy -315 kcal/mol

### Pr3AsS5Cl2
Space group Cc (No. 9), 44 atoms in the conventional cell
Cell: a = 21.701 Å, b = 6.890 Å, c = 6.958 Å, β = 98.79 °
Pr ×4 at 0.4994 0.7912 0.4973
Pr ×4 at 0.3537 0.2127 0.5154
Pr ×4 at 0.1532 0.2975 0.1486
As ×4 at 0.1988 0.1910 0.7101
S ×4 at 0.4235 0.0559 0.2533
S ×4 at 0.0794 0.4440 0.8192
S ×4 at 0.2668 0.0518 0.1788
S ×4 at 0.2348 0.4174 0.5190
S ×4 at 0.1215 0.0769 0.4830
Cl ×4 at 0.3671 0.3934 0.8853
Cl ×4 at 0.4910 0.3887 0.6282
Volume 257.0 Å³ per formula unit, formation energy -509 kcal/mol

### Rb3AsCl6
Space group Fm-3m (No. 225), 40 atoms in the conventional cell
Cell: a = 10.922 Å
Rb ×8 at 0.7500 0.2500 0.2500
Rb ×4 at 0.5000 0.0000 0.0000
As ×4 at 0.5000 0.5000 0.0000
Cl ×24 at 0.2256 0.0000 0.0000
Volume 325.7 Å³ per formula unit, formation energy -372 kcal/mol
Same arrangement of atoms: K3ErF6, Na3VF6, K3NdF6, Rb3AuCl6

* * *

## Crystal structures (±5 kJ/mol per atom)

SbAs2Cl13
Space group Cmc2_1 (No. 36), 64 atoms in the conventional cell
Cell: a = 9.908 Å, b = 15.885 Å, c = 11.452 Å
Sb ×4 at 0.5000 0.7147 0.5005; neighbours 6 Cl at 2.36–2.38 Å
As ×4 at 0.5000 0.9583 0.3555; neighbours 3 Cl at 2.17–2.20 Å
As ×4 at 0.5000 0.6306 0.0398; neighbours 4 Cl at 2.06 Å
Cl ×8 at 0.1699 0.0706 0.1016; neighbours 1 As at 2.06 Å
Cl ×8 at 0.3346 0.0474 0.3690; neighbours 1 As at 2.17 Å
Cl ×4 at 0.5000 0.1648 0.1206; neighbours 1 Sb at 2.36 Å
Cl ×4 at 0.5000 0.4062 0.8789; neighbours 1 Sb at 2.37 Å
Cl ×8 at 0.1700 0.8471 0.1170; neighbours 1 Sb at 2.36 Å
Cl ×8 at 0.6704 0.2249 0.8798; neighbours 1 Sb at 2.38 Å
Cl ×4 at 0.5000 0.7538 0.0947; neighbours 1 As at 2.06 Å
Cl ×4 at 0.5000 0.6289 0.8599; neighbours 1 As at 2.06 Å
Cl ×4 at 0.5000 0.9465 0.1642; neighbours 1 As at 2.20 Å
Volume 450.6 Å³ per formula unit, formation energy -1184 kJ/mol

CoAs3
Space group Im-3 (No. 204), 32 atoms in the conventional cell
Cell: a = 8.178 Å
Co ×8 at 0.7500 0.2500 0.2500; neighbours 6 As at 2.33 Å
As ×24 at 0.0000 0.1506 0.3426; neighbours 2 Co at 2.33 Å, 2 As at 2.46–2.57 Å
Volume 68.4 Å³ per formula unit, formation energy -133 kJ/mol

CoAs2
Space group Pnnm (No. 58), 6 atoms in the conventional cell
Cell: a = 5.092 Å, b = 5.857 Å, c = 3.069 Å
Co ×2 at 0.0000 0.0000 0.5000; neighbours 6 As at 2.34–2.36 Å, 2 Co at 3.07 Å
As ×4 at 0.1848 0.6350 0.5000; neighbours 3 Co at 2.34–2.36 Å, 1 As at 2.46 Å
Volume 45.8 Å³ per formula unit, formation energy -103 kJ/mol

Co5As2
Space group P6_3cm (No. 185), 42 atoms in the conventional cell
Cell: a = 6.760 Å, c = 12.298 Å
Co ×2 at 0.0000 0.0000 0.4483; neighbours 4 As at 2.37–2.46 Å, 9 Co at 2.52–2.75 Å
Co ×4 at 0.6667 0.3333 0.5840; neighbours 4 As at 2.42–2.52 Å, 9 Co at 2.54–2.90 Å
Co ×6 at 0.0000 0.7337 0.6177; neighbours 4 As at 2.40–3.01 Å, 10 Co at 2.48–3.12 Å
Co ×6 at 0.0000 0.3735 0.7117; neighbours 4 As at 2.33–2.56 Å, 9 Co at 2.53–2.70 Å
Co ×6 at 0.0000 0.6912 0.8224; neighbours 4 As at 2.28–2.38 Å, 8 Co at 2.51–2.70 Å
Co ×6 at 0.0000 0.3700 0.9244; neighbours 5 As at 2.32–2.72 Å, 8 Co at 2.48–2.90 Å
As ×2 at 0.0000 0.0000 0.7483; neighbours 10 Co at 2.28–2.56 Å
As ×4 at 0.6667 0.3333 0.7886; neighbours 10 Co at 2.33–2.72 Å
As ×6 at 0.0000 0.3291 0.5158; neighbours 11 Co at 2.32–3.01 Å
Volume 81.1 Å³ per formula unit, formation energy -91 kJ/mol

CrCoAs
Space group P-62m (No. 189), 9 atoms in the conventional cell
Cell: a = 6.071 Å, c = 3.649 Å
Cr ×3 at 0.5853 0.0000 0.0000; neighbours 5 As at 2.52–2.58 Å, 6 Co at 2.73–2.85 Å, 4 Cr at 3.17 Å
Co ×3 at 0.2498 0.0000 0.5000; neighbours 4 As at 2.32–2.37 Å, 2 Co at 2.63 Å, 6 Cr at 2.73–2.85 Å
As ×2 at 0.3333 0.6667 0.5000; neighbours 3 Co at 2.32 Å, 6 Cr at 2.58 Å
As ×1 at 0.0000 0.0000 0.0000; neighbours 6 Co at 2.37 Å, 3 Cr at 2.52 Å
Volume 38.8 Å³ per formula unit, formation energy -73 kJ/mol

Co7CuH4As4O20
Space group Pm (No. 6), 36 atoms in the conventional cell
Cell: a = 8.308 Å, b = 6.039 Å, c = 8.439 Å, β = 90.14 °
Co ×2 at 0.5012 0.7478 0.5018; neighbours 6 O at 2.05–2.21 Å
Co ×2 at 0.9995 0.7527 0.9988; neighbours 6 O at 2.05–2.23 Å
Co ×1 at 0.3646 0.5000 0.1304; neighbours 5 O at 2.00–2.06 Å
Co ×1 at 0.1352 0.0000 0.6308; neighbours 5 O at 1.99–2.04 Å
Co ×1 at 0.8618 0.0000 0.3691; neighbours 5 O at 2.00–2.04 Å
Cu ×1 at 0.6290 0.5000 0.8661; neighbours 5 O at 1.94–2.06 Å
As ×1 at 0.7544 0.0000 0.7495; neighbours 4 O at 1.68 Å
As ×1 at 0.2469 0.0000 0.2542; neighbours 4 O at 1.68 Å
As ×1 at 0.2503 0.5000 0.7516; neighbours 4 O at 1.67–1.69 Å
As ×1 at 0.7461 0.5000 0.2429; neighbours 4 O at 1.68 Å
H ×1 at 0.7186 0.5000 0.5976; neighbours 1 O at 0.97 Å
H ×1 at 0.2885 0.5000 0.4135; neighbours 1 O at 0.97 Å
H ×1 at 0.2169 0.0000 0.9147; neighbours 1 O at 0.96 Å
H ×1 at 0.7852 0.0000 0.0845; neighbours 1 O at 0.97 Å
O ×2 at 0.7768 0.7748 0.8650; neighbours 1 As at 1.68 Å, 1 Cu at 2.06 Å, 1 Co at 2.17 Å
O ×2 at 0.2279 0.7758 0.1362; neighbours 1 As at 1.69 Å, 2 Co at 2.02–2.23 Å
O ×2 at 0.2722 0.7234 0.6333; neighbours 1 As at 1.69 Å, 2 Co at 2.02–2.21 Å
O ×2 at 0.7235 0.7229 0.3616; neighbours 1 As at 1.69 Å, 2 Co at 2.03–2.20 Å
O ×1 at 0.8965 0.0000 0.6075; neighbours 1 As at 1.68 Å, 2 Co at 1.99–2.03 Å
O ×1 at 0.1010 0.0000 0.3913; neighbours 1 As at 1.68 Å, 2 Co at 2.00–2.04 Å
O ×1 at 0.3931 0.5000 0.8918; neighbours 1 As at 1.67 Å, 1 Cu at 1.97 Å, 1 Co at 2.03 Å
O ×1 at 0.6037 0.5000 0.0996; neighbours 1 As at 1.69 Å, 1 Cu at 1.98 Å, 1 Co at 2.00 Å
O ×1 at 0.5775 0.0000 0.6498; neighbours 1 As at 1.69 Å, 2 Co at 2.07 Å
O ×1 at 0.4225 0.0000 0.3544; neighbours 1 As at 1.69 Å, 2 Co at 2.07 Å
O ×1 at 0.0739 0.5000 0.8491; neighbours 1 As at 1.68 Å, 2 Co at 2.08 Å
O ×1 at 0.9242 0.5000 0.1484; neighbours 1 As at 1.68 Å, 2 Co at 2.08 Å
O ×1 at 0.6094 0.5000 0.6369; neighbours 1 H at 0.97 Å, 1 Cu at 1.94 Å, 2 Co at 2.08 Å
O ×1 at 0.3967 0.5000 0.3722; neighbours 1 H at 0.97 Å, 3 Co at 2.05 Å
O ×1 at 0.1092 0.0000 0.8716; neighbours 1 H at 0.96 Å, 3 Co at 2.04 Å
O ×1 at 0.8924 0.0000 0.1289; neighbours 1 H at 0.97 Å, 3 Co at 2.04 Å
Volume 423.4 Å³ per formula unit, formation energy -4809 kJ/mol

CoAs2S4O8F12
Space group P2_1/c (No. 14), 108 atoms in the conventional cell
Cell: a = 8.467 Å, b = 13.463 Å, c = 14.555 Å, β = 99.94 °
Co ×4 at 0.2762 0.8158 0.7603; neighbours 2 F at 2.03 Å, 4 O at 2.06 Å
As ×4 at 0.0910 0.6138 0.8707; neighbours 6 F at 1.70–1.78 Å
As ×4 at 0.4644 0.6456 0.6095; neighbours 6 F at 1.71–1.80 Å
S ×4 at 0.9117 0.8024 0.6095; neighbours 2 O at 1.42–1.45 Å
S ×4 at 0.1218 0.9825 0.8968; neighbours 2 O at 1.42–1.45 Å
S ×4 at 0.6669 0.8294 0.8443; neighbours 2 O at 1.43–1.45 Å
S ×4 at 0.4025 0.9738 0.5979; neighbours 2 O at 1.42–1.44 Å
O ×4 at 0.0463 0.8172 0.6840; neighbours 1 S at 1.45 Å, 1 Co at 2.07 Å
O ×4 at 0.9037 0.7102 0.5610; neighbours 1 S at 1.42 Å
O ×4 at 0.2195 0.9350 0.8371; neighbours 1 S at 1.45 Å, 1 Co at 2.06 Å
O ×4 at 0.9784 0.9326 0.9086; neighbours 1 S at 1.42 Å
O ×4 at 0.4986 0.8096 0.8448; neighbours 1 S at 1.45 Å, 1 Co at 2.07 Å
O ×4 at 0.7075 0.8605 0.7578; neighbours 1 S at 1.43 Å
O ×4 at 0.3465 0.9220 0.6730; neighbours 1 S at 1.44 Å, 1 Co at 2.07 Å
O ×4 at 0.3655 0.0769 0.5886; neighbours 1 S at 1.42 Å
F ×4 at 0.2173 0.7157 0.8545; neighbours 1 As at 1.78 Å, 1 Co at 2.04 Å
F ×4 at 0.1341 0.6375 0.9887; neighbours 1 As at 1.72 Å
F ×4 at 0.9718 0.5160 0.8881; neighbours 1 As at 1.70 Å
F ×4 at 0.9340 0.6951 0.8599; neighbours 1 As at 1.71 Å
F ×4 at 0.2568 0.5382 0.8820; neighbours 1 As at 1.72 Å
F ×4 at 0.0569 0.5956 0.7523; neighbours 1 As at 1.72 Å
F ×4 at 0.2942 0.6395 0.5267; neighbours 1 As at 1.71 Å
F ×4 at 0.3426 0.7000 0.6857; neighbours 1 As at 1.80 Å, 1 Co at 2.03 Å
F ×4 at 0.6258 0.6552 0.6980; neighbours 1 As at 1.71 Å
F ×4 at 0.5783 0.5934 0.5364; neighbours 1 As at 1.71 Å
F ×4 at 0.5020 0.7629 0.5731; neighbours 1 As at 1.71 Å
F ×4 at 0.4194 0.5321 0.6516; neighbours 1 As at 1.71 Å
Volume 408.6 Å³ per formula unit, formation energy -4694 kJ/mol

CoFe2As2O14
Space group P2_1/c (No. 14), 38 atoms in the conventional cell
Cell: a = 9.235 Å, b = 9.238 Å, c = 5.522 Å, β = 99.83 °
Fe ×4 at 0.0405 0.3534 0.6546; neighbours 6 O at 1.70–2.18 Å
Co ×2 at 0.5000 0.5000 0.0000; neighbours 6 O at 1.86–1.88 Å
As ×4 at 0.2095 0.0635 0.6791; neighbours 4 O at 1.67–1.70 Å
O ×4 at 0.1217 0.9975 0.9032; neighbours 1 As at 1.70 Å, 2 Fe at 1.99–2.18 Å
O ×4 at 0.1324 0.0139 0.3949; neighbours 1 As at 1.67 Å, 1 Fe at 1.90 Å
O ×4 at 0.3818 0.9991 0.7413; neighbours 1 As at 1.68 Å, 1 Co at 1.86 Å
O ×4 at 0.2143 0.2471 0.7094; neighbours 1 As at 1.70 Å, 1 Fe at 1.86 Å
O ×4 at 0.9584 0.2500 0.9155; neighbours 2 Fe at 1.70–1.98 Å
O ×4 at 0.3801 0.6425 0.8228; neighbours 1 O at 1.28 Å, 1 Co at 1.88 Å
O ×4 at 0.5143 0.2978 0.0292; neighbours 1 O at 1.28 Å, 1 Co at 1.88 Å
Volume 232.1 Å³ per formula unit, formation energy -1629 kJ/mol